Relaxed crystal structures (computed, machine-learned potential, ±0.7 kcal/mol per atom)

Rb3P3O10
Space group P-1 (No. 2), 32 atoms in the conventional cell
Cell: a = 7.514 Å, b = 7.808 Å, c = 10.038 Å, α = 68.71 °, β = 88.87 °, γ = 81.55 °
Rb ×2 at 0.2322 0.2765 0.9835; neighbours 9 O at 2.77–3.67 Å
Rb ×2 at 0.4141 0.8994 0.3411; neighbours 10 O at 2.74–3.56 Å
Rb ×2 at 0.1007 0.4121 0.3440; neighbours 7 O at 2.82–3.19 Å
P ×2 at 0.3624 0.7332 0.7259; neighbours 4 O at 1.47–1.62 Å
P ×2 at 0.0647 0.0132 0.7283; neighbours 4 O at 1.48–1.62 Å
P ×2 at 0.2675 0.7821 0.9932; neighbours 4 O at 1.48–1.63 Å
O ×2 at 0.3725 0.8347 0.0913; neighbours 1 P at 1.48 Å, 3 Rb at 2.76–3.23 Å
O ×2 at 0.2375 0.9349 0.6568; neighbours 2 P at 1.62 Å, 2 Rb at 3.09–3.50 Å
O ×2 at 0.1513 0.9730 0.8852; neighbours 2 P at 1.62 Å, 2 Rb at 3.02–3.67 Å
O ×2 at 0.2579 0.5831 0.7377; neighbours 1 P at 1.47 Å, 2 Rb at 2.77–2.82 Å
O ×2 at 0.0794 0.1024 0.2576; neighbours 1 P at 1.48 Å, 3 Rb at 2.74–2.89 Å
O ×2 at 0.0281 0.2168 0.6520; neighbours 1 P at 1.48 Å, 3 Rb at 2.93–3.56 Å
O ×2 at 0.1535 0.6337 0.0473; neighbours 1 P at 1.48 Å, 3 Rb at 2.88–3.06 Å
O ×2 at 0.4093 0.7357 0.8818; neighbours 2 P at 1.62 Å, 2 Rb at 3.01–3.35 Å
O ×2 at 0.4695 0.2470 0.3542; neighbours 1 P at 1.48 Å, 3 Rb at 2.85–2.95 Å
O ×2 at 0.4195 0.5006 0.5021; neighbours 1 O at 1.21 Å, 3 Rb at 2.94–3.19 Å
Volume 271.2 Å³ per formula unit, formation energy -879 kcal/mol

Rb4PS3O16
Space group P2_12_12 (No. 18), 48 atoms in the conventional cell
Cell: a = 7.712 Å, b = 13.294 Å, c = 7.732 Å
Rb ×2 at 0.5000 0.5000 0.1171; neighbours 12 O at 2.92–3.61 Å
Rb ×4 at 0.7521 0.7520 0.6304; neighbours 12 O at 2.84–3.49 Å
Rb ×2 at 0.0000 0.5000 0.8915; neighbours 12 O at 2.97–3.48 Å
P ×2 at 0.5000 0.5000 0.6129; neighbours 4 O at 1.52 Å
S ×4 at 0.7490 0.7458 0.1263; neighbours 4 O at 1.44–1.50 Å
S ×2 at 0.5000 0.0000 0.6418; neighbours 4 O at 1.44–1.51 Å
O ×4 at 0.5995 0.7562 0.2369; neighbours 1 S at 1.44 Å, 4 Rb at 2.87–3.61 Å
O ×4 at 0.7527 0.6544 0.0266; neighbours 1 S at 1.44 Å, 3 Rb at 2.92–3.33 Å
O ×4 at 0.7750 0.8369 0.0138; neighbours 1 S at 1.50 Å, 3 Rb at 2.96–3.18 Å
O ×4 at 0.9146 0.7631 0.2235; neighbours 1 S at 1.50 Å, 2 Rb at 2.84–3.39 Å
O ×4 at 0.8610 0.4584 0.2561; neighbours 1 S at 1.44 Å, 3 Rb at 3.01–3.07 Å
O ×4 at 0.4383 0.9268 0.5063; neighbours 1 S at 1.51 Å, 3 Rb at 2.97–3.49 Å
O ×4 at 0.6451 0.5156 0.7439; neighbours 1 P at 1.52 Å, 3 Rb at 2.97–3.37 Å
O ×4 at 0.4796 0.5843 0.4803; neighbours 1 P at 1.53 Å, 3 Rb at 2.92–3.28 Å
Volume 396.4 Å³ per formula unit, formation energy -877 kcal/mol